## Relaxed crystal structures (computed, ±0.05 eV/atom)

Co3Pb3N5
Space group P-1 (No. 2), 22 atoms in the conventional cell
Cell: a = 5.706 Å, b = 7.091 Å, c = 8.292 Å, α = 107.13 °, β = 103.32 °, γ = 94.24 °
Co ×2 at 0.9059 0.3181 0.9757; neighbours 4 N at 1.85–1.91 Å
Co ×2 at 0.6840 0.9557 0.5885; neighbours 4 N at 1.87–2.03 Å, 2 Co at 2.48–2.51 Å
Co ×2 at 0.1122 0.9251 0.7169; neighbours 4 N at 1.86–1.90 Å, 1 Co at 2.48 Å
Pb ×2 at 0.7626 0.4229 0.5711; neighbours 5 N at 2.35–3.08 Å
Pb ×2 at 0.6364 0.8412 0.8731; neighbours 5 N at 2.41–3.00 Å
Pb ×2 at 0.6797 0.6577 0.2273; neighbours 5 N at 2.42–3.08 Å
N ×2 at 0.9324 0.1326 0.7718; neighbours 3 Co at 1.86–1.87 Å, 3 Pb at 2.57–3.08 Å
N ×2 at 0.8820 0.7296 0.5351; neighbours 2 Co at 1.87–2.03 Å, 3 Pb at 2.35–2.58 Å
N ×2 at 0.8078 0.5187 0.8745; neighbours 2 Co at 1.87–1.91 Å, 4 Pb at 2.35–3.08 Å
N ×2 at 0.3741 0.0030 0.6334; neighbours 3 Co at 1.90–1.92 Å, 3 Pb at 2.42–2.94 Å
N ×2 at 0.2236 0.8344 0.9103; neighbours 2 Co at 1.85–1.89 Å, 2 Pb at 2.41–2.44 Å
Volume 154.2 Å³ per formula unit, formation energy 0.635 eV/atom

Co2Pb3N4
Space group Pnna (No. 52), 36 atoms in the conventional cell
Cell: a = 6.955 Å, b = 9.451 Å, c = 8.795 Å
Co ×4 at 0.7500 0.5000 0.2039; neighbours 4 N at 1.85–1.94 Å, 2 Co at 2.49 Å
Co ×4 at 0.6558 0.2500 0.2500; neighbours 4 N at 1.81–1.95 Å, 2 Co at 2.49 Å
Pb ×8 at 0.5190 0.1868 0.9408; neighbours 4 N at 2.37–2.85 Å
Pb ×4 at 0.7500 0.5000 0.8468; neighbours 4 N at 2.44–2.62 Å
N ×8 at 0.7492 0.3407 0.0652; neighbours 2 Co at 1.94 Å, 3 Pb at 2.37–2.44 Å
N ×8 at 0.5507 0.4162 0.3092; neighbours 2 Co at 1.81–1.85 Å, 3 Pb at 2.42–2.85 Å
Volume 144.5 Å³ per formula unit, formation energy 0.674 eV/atom

Co2PbN2
Space group P-3m1 (No. 164), 5 atoms in the conventional cell
Cell: a = 3.245 Å, c = 7.175 Å
Co ×2 at 0.6667 0.3333 0.1133; neighbours 4 N at 1.90–1.94 Å, 3 Co at 2.48 Å
Pb ×1 at 0.0000 0.0000 0.5000; neighbours 6 N at 3.09 Å
N ×2 at 0.6667 0.3333 0.8426; neighbours 4 Co at 1.90–1.94 Å, 3 Pb at 3.09 Å
Volume 65.4 Å³ per formula unit, formation energy 0.402 eV/atom